Relaxed crystal structures (calculated, from a machine-learned potential, ±0.7 kcal/mol per atom)

### LiFeSi4O10
Space group Pnc2 (No. 30), 32 atoms in the conventional cell
Cell: a = 4.787 Å, b = 7.080 Å, c = 11.091 Å
Li ×2 at 0.0000 0.0000 0.2784; neighbours 6 O at 1.89–2.43 Å
Fe ×2 at 0.5000 0.0000 0.3866; neighbours 6 O at 1.87–2.57 Å
Si ×4 at 0.5397 0.7139 0.1714; neighbours 4 O at 1.59–1.65 Å
Si ×4 at 0.9562 0.2126 0.0106; neighbours 4 O at 1.59–1.65 Å
O ×2 at 0.5000 0.5000 0.2169; neighbours 2 Si at 1.61 Å
O ×4 at 0.7354 0.7030 0.0491; neighbours 2 Si at 1.65 Å, 1 Fe at 2.57 Å
O ×4 at 0.6811 0.6577 0.7717; neighbours 1 Si at 1.59 Å, 1 Li at 1.89 Å, 1 Fe at 1.90 Å
O ×4 at 0.8106 0.1530 0.4149; neighbours 1 Si at 1.59 Å, 1 Fe at 1.87 Å, 1 Li at 2.07 Å
O ×4 at 0.7639 0.2002 0.1323; neighbours 2 Si at 1.63 Å, 1 Li at 2.43 Å
O ×2 at 0.0000 0.0000 0.9618; neighbours 2 Si at 1.61 Å
Volume 188.0 Å³ per formula unit, formation energy -1052 kcal/mol

### LiFeSiO4
Space group I-4 (No. 82), 14 atoms in the conventional cell
Cell: a = 4.394 Å, c = 8.570 Å
Li ×2 at 0.0000 0.0000 0.5000; neighbours 4 O at 2.01 Å
Fe ×2 at 0.5000 0.0000 0.2500; neighbours 4 O at 1.87 Å
Si ×2 at 0.5000 0.5000 0.5000; neighbours 4 O at 1.63 Å
O ×8 at 0.2385 0.8101 0.1086; neighbours 1 Si at 1.63 Å, 1 Fe at 1.87 Å, 1 Li at 2.01 Å
Volume 82.7 Å³ per formula unit, formation energy -390 kcal/mol

### Li7Fe6Si6O24
Space group P1 (No. 1), 43 atoms in the conventional cell
Cell: a = 8.432 Å, b = 8.477 Å, c = 8.553 Å, α = 107.76 °, β = 107.88 °, γ = 106.79 °
Li ×1 at 0.1304 0.8904 0.7268; neighbours 4 O at 1.93–2.01 Å
Li ×1 at 0.2154 0.4359 0.5982; neighbours 4 O at 1.85–2.03 Å
Li ×1 at 0.3703 0.5230 0.9259; neighbours 4 O at 1.87–1.98 Å
Li ×1 at 0.4419 0.6159 0.2344; neighbours 4 O at 1.86–2.12 Å
Li ×1 at 0.7290 0.1319 0.8949; neighbours 4 O at 1.90–2.01 Å
Li ×1 at 0.6056 0.2157 0.4358; neighbours 4 O at 1.92–1.99 Å
Li ×1 at 0.8820 0.7246 0.1239; neighbours 4 O at 1.96–2.09 Å
Fe ×1 at 0.5489 0.8068 0.9388; neighbours 4 O at 1.89–2.06 Å
Fe ×1 at 0.7663 0.9486 0.5383; neighbours 4 O at 1.86–1.90 Å
Fe ×1 at 0.9523 0.5363 0.7705; neighbours 4 O at 1.86–1.91 Å
Fe ×1 at 0.0540 0.4604 0.2359; neighbours 4 O at 1.86–1.88 Å
Fe ×1 at 0.2327 0.0551 0.4546; neighbours 4 O at 1.86–1.89 Å
Fe ×1 at 0.4699 0.2279 0.0564; neighbours 4 O at 1.86–1.92 Å
Si ×1 at 0.0954 0.2724 0.8765; neighbours 4 O at 1.62–1.64 Å
Si ×1 at 0.3812 0.7934 0.5668; neighbours 4 O at 1.61–1.64 Å
Si ×1 at 0.2850 0.8674 0.0982; neighbours 4 O at 1.62–1.65 Å
Si ×1 at 0.5719 0.3883 0.7945; neighbours 4 O at 1.62–1.64 Å
Si ×1 at 0.7969 0.5696 0.3906; neighbours 4 O at 1.63 Å
Si ×1 at 0.8768 0.1114 0.2902; neighbours 4 O at 1.61–1.64 Å
O ×1 at 0.0657 0.7289 0.0067; neighbours 1 Si at 1.64 Å, 1 Fe at 1.89 Å, 1 Li at 2.09 Å
O ×1 at 0.1032 0.4059 0.7714; neighbours 1 Si at 1.64 Å, 1 Fe at 1.91 Å, 2 Li at 1.97–2.03 Å
O ×1 at 0.2593 0.9110 0.5774; neighbours 1 Si at 1.63 Å, 1 Fe at 1.86 Å, 1 Li at 1.93 Å
O ×1 at 0.3108 0.3484 0.0190; neighbours 1 Si at 1.64 Å, 2 Li at 1.90–2.12 Å, 1 Fe at 1.92 Å
O ×1 at 0.9781 0.3088 0.9907; neighbours 1 Si at 1.62 Å, 1 Fe at 1.88 Å, 1 Li at 1.93 Å
O ×1 at 0.9850 0.9807 0.3053; neighbours 1 Si at 1.64 Å, 1 Fe at 1.87 Å, 1 Li at 1.98 Å
O ×1 at 0.3534 0.0164 0.3055; neighbours 1 Si at 1.63 Å, 1 Fe at 1.87 Å, 1 Li at 1.99 Å
O ×1 at 0.3637 0.6883 0.6936; neighbours 1 Si at 1.61 Å, 1 Li at 1.89 Å, 1 Fe at 1.91 Å
O ×1 at 0.2972 0.6387 0.3578; neighbours 1 Si at 1.64 Å, 1 Li at 1.86 Å, 1 Fe at 1.87 Å
O ×1 at 0.3620 0.2995 0.6338; neighbours 1 Si at 1.64 Å, 1 Fe at 1.89 Å, 1 Li at 1.94 Å
O ×1 at 0.5962 0.9324 0.6389; neighbours 1 Si at 1.64 Å, 1 Fe at 1.88 Å, 1 Li at 2.01 Å
O ×1 at 0.6187 0.5924 0.9321; neighbours 1 Si at 1.62 Å, 2 Li at 1.98–2.02 Å, 1 Fe at 2.06 Å
O ×1 at 0.4064 0.7507 0.0858; neighbours 1 Si at 1.62 Å, 2 Li at 1.87–1.96 Å, 1 Fe at 2.05 Å
O ×1 at 0.5811 0.2625 0.9057; neighbours 1 Si at 1.63 Å, 1 Fe at 1.86 Å, 1 Li at 1.90 Å
O ×1 at 0.3158 0.9839 0.9790; neighbours 1 Si at 1.65 Å, 1 Fe at 1.87 Å, 1 Li at 1.97 Å
O ×1 at 0.7108 0.3798 0.6989; neighbours 1 Si at 1.63 Å, 1 Fe at 1.86 Å, 1 Li at 1.98 Å
O ×1 at 0.6977 0.7075 0.3852; neighbours 1 Si at 1.63 Å, 1 Fe at 1.86 Å, 1 Li at 1.91 Å
O ×1 at 0.7371 0.0470 0.0820; neighbours 1 Si at 1.61 Å, 1 Fe at 1.89 Å, 1 Li at 1.94 Å
O ×1 at 0.6363 0.3632 0.3036; neighbours 1 Si at 1.63 Å, 1 Fe at 1.88 Å, 1 Li at 1.94 Å
O ×1 at 0.9395 0.6337 0.6001; neighbours 1 Si at 1.63 Å, 1 Fe at 1.87 Å, 1 Li at 1.99 Å
O ×1 at 0.7672 0.0988 0.4168; neighbours 1 Si at 1.63 Å, 1 Fe at 1.87 Å, 1 Li at 1.92 Å
O ×1 at 0.9054 0.5807 0.2636; neighbours 1 Si at 1.63 Å, 1 Fe at 1.86 Å, 1 Li at 1.96 Å
O ×1 at 0.0054 0.0595 0.7334; neighbours 1 Si at 1.62 Å, 1 Fe at 1.90 Å, 1 Li at 2.01 Å
O ×1 at 0.0284 0.3184 0.3641; neighbours 1 Si at 1.63 Å, 1 Li at 1.85 Å, 1 Fe at 1.87 Å
Volume 502.3 Å³ per formula unit, formation energy -2452 kcal/mol

### LiFeSiO4
Space group C222_1 (No. 20), 28 atoms in the conventional cell
Cell: a = 7.096 Å, b = 7.247 Å, c = 6.588 Å
Li ×4 at 0.0000 0.1951 0.7500; neighbours 4 O at 1.96–2.02 Å
Fe ×4 at 0.0000 0.1828 0.2500; neighbours 4 O at 1.87 Å
Si ×4 at 0.6770 0.0000 0.5000; neighbours 4 O at 1.63 Å
O ×8 at 0.9523 0.3151 0.0120; neighbours 1 Si at 1.63 Å, 1 Fe at 1.87 Å, 1 Li at 1.96 Å
O ×8 at 0.8103 0.9913 0.7004; neighbours 1 Si at 1.63 Å, 1 Fe at 1.87 Å, 1 Li at 2.02 Å
Volume 84.7 Å³ per formula unit, formation energy -397 kcal/mol

### Li2FeSiO5
Space group Pmmn (No. 59), 18 atoms in the conventional cell, origin choice 2
Cell: a = 6.194 Å, b = 6.408 Å, c = 4.473 Å
Li ×4 at 0.0000 0.5000 0.0000; neighbours 6 O at 1.94–2.44 Å
Fe ×2 at 0.2500 0.7500 0.5988; neighbours 5 O at 1.69–2.01 Å
Si ×2 at 0.2500 0.2500 0.5382; neighbours 4 O at 1.61–1.64 Å
O ×2 at 0.2500 0.7500 0.2204; neighbours 1 Fe at 1.69 Å, 4 Li at 2.44 Å
O ×4 at 0.0422 0.2500 0.3114; neighbours 1 Si at 1.64 Å, 1 Fe at 1.85 Å, 2 Li at 2.14 Å
O ×4 at 0.2500 0.0458 0.7488; neighbours 1 Si at 1.61 Å, 2 Li at 1.94 Å, 1 Fe at 2.01 Å
Volume 88.8 Å³ per formula unit, formation energy -471 kcal/mol

### LiFeSiO4
Space group P2_1/c (No. 14), 28 atoms in the conventional cell
Cell: a = 6.612 Å, b = 4.915 Å, c = 11.706 Å, β = 123.62 °
Li ×4 at 0.8719 0.3444 0.3574; neighbours 4 O at 1.95–2.04 Å
Fe ×4 at 0.6740 0.6570 0.6743; neighbours 4 O at 1.87–1.89 Å
Si ×4 at 0.1863 0.6513 0.9266; neighbours 4 O at 1.62 Å
O ×4 at 0.3467 0.7453 0.0868; neighbours 1 Si at 1.63 Å, 1 Fe at 1.87 Å, 1 Li at 1.95 Å
O ×4 at 0.0930 0.2555 0.6412; neighbours 1 Si at 1.64 Å, 1 Fe at 1.89 Å, 1 Li at 1.98 Å
O ×4 at 0.2906 0.7158 0.3409; neighbours 1 Si at 1.64 Å, 1 Fe at 1.87 Å, 1 Li at 2.04 Å
O ×4 at 0.8119 0.6767 0.0890; neighbours 1 Si at 1.62 Å, 1 Fe at 1.87 Å, 1 Li at 2.00 Å
Volume 79.2 Å³ per formula unit, formation energy -393 kcal/mol

### Li2Fe5Si5O16
Space group P1 (No. 1), 28 atoms in the conventional cell
Cell: a = 5.024 Å, b = 6.980 Å, c = 9.986 Å, α = 90.52 °, β = 90.29 °, γ = 90.68 °
Li ×1 at 0.1637 0.0242 0.1611; neighbours 3 O at 1.87–2.12 Å
Li ×1 at 0.6836 0.4961 0.3632; neighbours 4 O at 1.89–2.46 Å
Fe ×1 at 0.2815 0.0176 0.6579; neighbours 4 O at 1.98–2.11 Å
Fe ×1 at 0.2821 0.5154 0.6453; neighbours 4 O at 1.96–2.05 Å
Fe ×1 at 0.8126 0.4951 0.8286; neighbours 4 O at 1.97–1.99 Å
Fe ×1 at 0.6759 0.0002 0.3397; neighbours 4 O at 1.97–2.04 Å
Fe ×1 at 0.7938 0.9950 0.8539; neighbours 4 O at 1.98–2.03 Å
Si ×1 at 0.1599 0.2416 0.4013; neighbours 4 O at 1.60–1.69 Å
Si ×1 at 0.3208 0.2654 0.9145; neighbours 4 O at 1.61–1.66 Å
Si ×1 at 0.2283 0.4882 0.1683; neighbours 4 O at 1.61–1.64 Å
Si ×1 at 0.7910 0.7598 0.5856; neighbours 4 O at 1.60–1.65 Å
Si ×1 at 0.7370 0.7278 0.0917; neighbours 4 O at 1.59–1.65 Å
O ×1 at 0.2854 0.0526 0.3376; neighbours 1 Si at 1.60 Å, 1 Li at 1.87 Å, 1 Fe at 2.00 Å
O ×1 at 0.1853 0.0683 0.8604; neighbours 1 Si at 1.61 Å, 2 Fe at 2.03–2.11 Å
O ×1 at 0.2636 0.2929 0.0773; neighbours 2 Si at 1.64–1.66 Å, 1 Li at 2.12 Å
O ×1 at 0.8467 0.2546 0.3727; neighbours 1 Si at 1.60 Å, 1 Li at 1.89 Å, 1 Fe at 1.99 Å
O ×1 at 0.6377 0.2524 0.8864; neighbours 1 Si at 1.62 Å, 2 Fe at 1.99 Å
O ×1 at 0.2424 0.2627 0.5590; neighbours 1 Si at 1.63 Å, 2 Fe at 1.96–1.99 Å
O ×1 at 0.2956 0.4320 0.3225; neighbours 2 Si at 1.63–1.69 Å, 1 Li at 2.03 Å
O ×1 at 0.2015 0.4499 0.8406; neighbours 1 Si at 1.61 Å, 2 Fe at 1.99–2.05 Å
O ×1 at 0.6753 0.5611 0.6498; neighbours 1 Si at 1.64 Å, 2 Fe at 1.97–2.00 Å
O ×1 at 0.9242 0.5581 0.1541; neighbours 2 Si at 1.62–1.65 Å, 1 Li at 2.46 Å
O ×1 at 0.1097 0.7647 0.6242; neighbours 1 Si at 1.65 Å, 2 Fe at 1.97–1.98 Å
O ×1 at 0.4315 0.6586 0.1279; neighbours 2 Si at 1.61–1.65 Å
O ×1 at 0.7247 0.7531 0.4287; neighbours 1 Si at 1.60 Å, 1 Li at 1.91 Å, 1 Fe at 1.97 Å
O ×1 at 0.7704 0.7354 0.9314; neighbours 1 Si at 1.61 Å, 2 Fe at 1.97 Å
O ×1 at 0.6670 0.9453 0.6632; neighbours 1 Si at 1.63 Å, 2 Fe at 2.01–2.03 Å
O ×1 at 0.8090 0.9322 0.1530; neighbours 1 Si at 1.59 Å, 1 Li at 1.89 Å, 1 Fe at 2.04 Å
Volume 350.1 Å³ per formula unit, formation energy -1579 kcal/mol

### LiFeSiO4
Space group Pc (No. 7), 28 atoms in the conventional cell
Cell: a = 7.879 Å, b = 5.313 Å, c = 8.289 Å, β = 106.45 °
Li ×2 at 0.1376 0.3421 0.8047; neighbours 4 O at 1.88–2.08 Å
Li ×2 at 0.6288 0.8365 0.6020; neighbours 4 O at 1.87–2.03 Å
Fe ×2 at 0.0273 0.8462 0.9307; neighbours 4 O at 1.86–1.92 Å
Fe ×2 at 0.5045 0.3284 0.7193; neighbours 4 O at 1.87–1.88 Å
Si ×2 at 0.7481 0.6582 0.9822; neighbours 4 O at 1.62–1.64 Å
Si ×2 at 0.2613 0.8237 0.6802; neighbours 4 O at 1.62–1.64 Å
O ×2 at 0.1106 0.1676 0.9984; neighbours 1 Si at 1.63 Å, 1 Fe at 1.86 Å, 1 Li at 1.92 Å
O ×2 at 0.6701 0.3771 0.9309; neighbours 1 Si at 1.62 Å, 1 Fe at 1.88 Å, 1 Li at 1.91 Å
O ×2 at 0.1824 0.7001 0.8233; neighbours 1 Si at 1.63 Å, 1 Fe at 1.87 Å, 1 Li at 1.93 Å
O ×2 at 0.3169 0.1181 0.7283; neighbours 1 Si at 1.64 Å, 1 Fe at 1.87 Å, 1 Li at 2.08 Å
O ×2 at 0.7825 0.8044 0.8195; neighbours 1 Si at 1.64 Å, 1 Li at 1.87 Å, 1 Fe at 1.90 Å
O ×2 at 0.4254 0.6570 0.6585; neighbours 1 Si at 1.62 Å, 1 Fe at 1.87 Å, 1 Li at 2.03 Å
O ×2 at 0.6130 0.1945 0.5655; neighbours 1 Si at 1.62 Å, 1 Fe at 1.87 Å, 1 Li at 1.92 Å
O ×2 at 0.9528 0.3245 0.6027; neighbours 1 Si at 1.64 Å, 1 Li at 1.88 Å, 1 Fe at 1.92 Å
Volume 83.2 Å³ per formula unit, formation energy -392 kcal/mol

Relaxed crystal structures (±0.03 eV per atom)

Li3Fe2Si2O8
Space group P2_1/c (No. 14), 60 atoms in the conventional cell
Cell: a = 8.170 Å, b = 10.482 Å, c = 8.120 Å, β = 104.43 °
Li ×4 at 0.1498 0.3465 0.1471; neighbours 4 O at 1.94–2.08 Å
Li ×4 at 0.3369 0.6606 0.3382; neighbours 4 O at 1.89–2.00 Å
Li ×4 at 0.2326 0.0740 0.9759; neighbours 4 O at 1.95–2.05 Å
Fe ×4 at 0.0936 0.8329 0.0974; neighbours 4 O at 1.91–2.03 Å
Fe ×4 at 0.4078 0.1628 0.4053; neighbours 4 O at 1.87–1.95 Å
Si ×4 at 0.0368 0.0908 0.2727; neighbours 4 O at 1.61–1.65 Å
Si ×4 at 0.4696 0.9126 0.2139; neighbours 4 O at 1.62–1.65 Å
O ×4 at 0.9768 0.9452 0.2236; neighbours 1 Si at 1.62 Å, 2 Li at 1.95–2.05 Å, 1 Fe at 1.96 Å
O ×4 at 0.2026 0.1031 0.4364; neighbours 1 Si at 1.65 Å, 1 Fe at 1.87 Å, 1 Li at 1.94 Å
O ×4 at 0.1216 0.6629 0.1842; neighbours 1 Si at 1.61 Å, 1 Li at 1.89 Å, 1 Fe at 1.91 Å
O ×4 at 0.0980 0.1593 0.1165; neighbours 1 Si at 1.64 Å, 2 Li at 1.98–2.01 Å, 1 Fe at 2.03 Å
O ×4 at 0.4398 0.8344 0.3777; neighbours 1 Si at 1.63 Å, 1 Fe at 1.89 Å, 1 Li at 2.00 Å
O ×4 at 0.3716 0.3411 0.3399; neighbours 1 Si at 1.65 Å, 1 Fe at 1.95 Å, 2 Li at 1.98–2.08 Å
O ×4 at 0.3063 0.9024 0.0534; neighbours 1 Si at 1.62 Å, 2 Li at 1.94 Å, 1 Fe at 2.00 Å
O ×4 at 0.5029 0.0635 0.2577; neighbours 1 Si at 1.63 Å, 1 Fe at 1.89 Å, 1 Li at 1.97 Å
Volume 168.4 Å³ per formula unit, formation energy -37.18 eV per formula unit

---

Li2FeSi6O15
Space group P2_1/c (No. 14), 96 atoms in the conventional cell
Cell: a = 10.732 Å, b = 9.765 Å, c = 14.187 Å, β = 128.82 °
Li ×4 at 0.9939 0.8056 0.0440; neighbours 4 O at 1.88–2.17 Å
Li ×4 at 0.4758 0.4929 0.2456; neighbours 5 O at 1.87–2.35 Å
Fe ×4 at 0.3210 0.7526 0.1609; neighbours 6 O at 1.84–2.04 Å
Si ×4 at 0.7456 0.9958 0.7280; neighbours 4 O at 1.60–1.62 Å
Si ×4 at 0.8589 0.4520 0.7820; neighbours 4 O at 1.61 Å
Si ×4 at 0.3803 0.3059 0.3381; neighbours 4 O at 1.60–1.63 Å
Si ×4 at 0.7724 0.9984 0.5263; neighbours 4 O at 1.60–1.62 Å
Si ×4 at 0.1136 0.9545 0.9221; neighbours 4 O at 1.58–1.64 Å
Si ×4 at 0.6429 0.6960 0.4520; neighbours 4 O at 1.57–1.63 Å
O ×4 at 0.5941 0.6826 0.5384; neighbours 2 Si at 1.60 Å
O ×4 at 0.8363 0.3133 0.8317; neighbours 1 Si at 1.61 Å, 1 Fe at 1.87 Å, 1 Li at 1.94 Å
O ×4 at 0.7090 0.0293 0.6014; neighbours 2 Si at 1.61 Å
O ×4 at 0.2657 0.4295 0.2473; neighbours 2 Si at 1.61 Å, 1 Li at 2.35 Å
O ×4 at 0.9330 0.0188 0.8384; neighbours 2 Si at 1.61–1.64 Å, 1 Li at 2.17 Å
O ×4 at 0.2968 0.1630 0.2715; neighbours 2 Si at 1.61 Å
O ×4 at 0.8403 0.4150 0.6630; neighbours 2 Si at 1.61 Å
O ×4 at 0.0358 0.5125 0.8862; neighbours 2 Si at 1.61 Å
O ×4 at 0.3579 0.9099 0.2517; neighbours 1 Si at 1.60 Å, 1 Fe at 1.88 Å, 1 Li at 1.94 Å
O ×4 at 0.1269 0.8332 0.0015; neighbours 1 Si at 1.58 Å, 1 Li at 1.88 Å, 1 Fe at 2.04 Å
O ×4 at 0.4986 0.6617 0.3164; neighbours 1 Si at 1.57 Å, 1 Li at 1.87 Å, 1 Fe at 2.00 Å
O ×4 at 0.2087 0.0921 0.0004; neighbours 2 Si at 1.63 Å, 1 Li at 2.10 Å
O ×4 at 0.5450 0.3356 0.3609; neighbours 1 Si at 1.61 Å, 1 Fe at 1.84 Å, 1 Li at 2.02 Å
O ×4 at 0.2724 0.3433 0.0258; neighbours 2 Si at 1.62 Å
O ×4 at 0.3205 0.5926 0.0924; neighbours 1 Si at 1.60 Å, 1 Fe at 1.84 Å, 1 Li at 1.98 Å
Volume 289.6 Å³ per formula unit, formation energy -67.41 eV per formula unit